K2O with oxides of the 3d metals (calculated, machine-learned potential, ±1.9 kcal/mol)

- Co: reaction CoO + K2O -> K2CoO2, reaction energy per formula unit formed -20 kcal/mol
- Ni: reaction NiO + K2O -> K2NiO2, reaction energy per formula unit formed -16 kcal/mol
- Cu: reaction CuO + K2O -> K2CuO2, reaction energy per formula unit formed -5 kcal/mol
- Zn: reaction ZnO + K2O -> K2ZnO2, reaction energy per formula unit formed -14 kcal/mol

MoO3 with oxides of group 12 (±10 kJ/mol)

element: Zn, Cd, Hg
reaction: ZnO + MoO3 -> ZnMoO4, CdO + MoO3 -> CdMoO4, HgO + MoO3 -> HgMoO4
reaction energy per formula unit formed (kJ/mol): -33, -68, -47

I2O5 with oxides of the alkali metals (±0.08 eV)

element,reaction,energy per formula unit of product (eV)
Li,Li2O + I2O5 = 2 LiIO3,-1.29
Na,Na2O + I2O5 = 2 NaIO3,-2.06
K,K2O + I2O5 = 2 KIO3,-2.56
Rb,Rb2O + I2O5 = 2 RbIO3,-2.78
Cs,Cs2O + I2O5 = 2 CsIO3,-2.82

I2O5 with oxides of group 12 (±14 kJ/mol)

| element | reaction | energy per formula unit of product (kJ/mol) |
| --- | --- | --- |
| Zn | ZnO + I2O5 = ZnI2O6 | -91 |
| Cd | CdO + I2O5 = CdI2O6 | -137 |
| Hg | HgO + I2O5 = HgI2O6 | -83 |

Crystal structures (±3 kJ/mol per atom)

SiO2
Space group Cm (No. 8), 108 atoms in the conventional cell
Cell: a = 15.840 Å, b = 18.676 Å, c = 7.395 Å, β = 117.69 °
Si ×4; neighbours 4 O at 1.60 Å
Si ×4; neighbours 4 O at 1.60 Å
Si ×4; neighbours 4 O at 1.60–1.62 Å
Si ×4; neighbours 4 O at 1.60–1.61 Å
Si ×4; neighbours 4 O at 1.59–1.61 Å
Si ×4; neighbours 4 O at 1.60 Å
Si ×4; neighbours 4 O at 1.60 Å
Si ×4; neighbours 4 O at 1.60–1.61 Å
Si ×4; neighbours 4 O at 1.60–1.61 Å
O ×4; neighbours 2 Si at 1.61 Å
O ×4; neighbours 2 Si at 1.60 Å
O ×4; neighbours 2 Si at 1.61 Å
O ×4; neighbours 2 Si at 1.61 Å
O ×4; neighbours 2 Si at 1.60 Å
O ×4; neighbours 2 Si at 1.60 Å
O ×4; neighbours 2 Si at 1.60 Å
O ×4; neighbours 2 Si at 1.60 Å
O ×4; neighbours 2 Si at 1.60 Å
O ×4; neighbours 2 Si at 1.60 Å
O ×2; neighbours 2 Si at 1.60 Å
O ×2; neighbours 2 Si at 1.59 Å
O ×4; neighbours 2 Si at 1.61 Å
O ×4; neighbours 2 Si at 1.60 Å
O ×4; neighbours 2 Si at 1.61 Å
O ×4; neighbours 2 Si at 1.61 Å
O ×4; neighbours 2 Si at 1.61 Å
O ×4; neighbours 2 Si at 1.60 Å
O ×4; neighbours 2 Si at 1.60 Å
Volume 53.8 Å³ per formula unit, formation energy -914 kJ/mol

KBrO3
Space group R3m (No. 160), 15 atoms in the conventional cell
Cell: a = 5.900 Å, c = 8.188 Å
K ×3; neighbours 9 O at 2.85–3.02 Å
Br ×3; neighbours 3 O at 1.65 Å
O ×9; neighbours 1 Br at 1.65 Å, 3 K at 2.85–3.02 Å
Volume 82.3 Å³ per formula unit, formation energy -354 kJ/mol

Al2O3 with oxides of group 3 (±0.08 eV)

element,reaction,energy per formula unit of product (eV)
Sc,Sc2O3 + Al2O3 = 2 ScAlO3,0.10
Y,Y2O3 + Al2O3 = 2 YAlO3,-0.26
La,La2O3 + Al2O3 = 2 LaAlO3,-0.70